## Relaxed crystal structures (computed, ±3 kJ/mol per atom)

Cu6OF11
Space group P1 (No. 1), 18 atoms in the conventional cell
Cell: a = 4.530 Å, b = 4.607 Å, c = 9.920 Å, α = 97.42 °, β = 90.44 °, γ = 90.07 °
Cu ×1 at 0.0080 0.0027 0.0016; neighbours 1 O at 1.87 Å, 5 F at 1.90–2.33 Å
Cu ×1 at 0.4920 0.4934 0.1684; neighbours 1 O at 1.89 Å, 4 F at 1.91–2.30 Å
Cu ×1 at 0.9950 0.9980 0.3339; neighbours 6 F at 1.91–2.31 Å
Cu ×1 at 0.4990 0.4994 0.5000; neighbours 6 F at 1.91–2.30 Å
Cu ×1 at 0.0027 0.0010 0.6665; neighbours 6 F at 1.90–2.31 Å
Cu ×1 at 0.5068 0.5041 0.8308; neighbours 5 F at 1.90–2.29 Å, 1 O at 2.37 Å
O ×1 at 0.2990 0.2933 0.0142; neighbours 3 Cu at 1.87–2.37 Å
F ×1 at 0.1918 0.7892 0.1798; neighbours 3 Cu at 1.92–2.28 Å
F ×1 at 0.7984 0.2056 0.1557; neighbours 3 Cu at 1.91–2.29 Å
F ×1 at 0.6939 0.7063 0.3207; neighbours 3 Cu at 1.91–2.30 Å
F ×1 at 0.2969 0.2890 0.3473; neighbours 3 Cu at 1.91–2.30 Å
F ×1 at 0.1987 0.7915 0.5129; neighbours 3 Cu at 1.91–2.31 Å
F ×1 at 0.7991 0.2073 0.4872; neighbours 3 Cu at 1.91–2.31 Å
F ×1 at 0.7017 0.7092 0.6528; neighbours 3 Cu at 1.91–2.29 Å
F ×1 at 0.3030 0.2932 0.6783; neighbours 3 Cu at 1.90–2.30 Å
F ×1 at 0.2047 0.7927 0.8448; neighbours 3 Cu at 1.90–2.30 Å
F ×1 at 0.8035 0.2095 0.8199; neighbours 3 Cu at 1.90–2.33 Å
F ×1 at 0.7057 0.7145 0.9851; neighbours 2 Cu at 1.90–1.92 Å
Volume 205.3 Å³ per formula unit, formation energy -2918 kJ/mol

---

Cu3OF5
Space group P-1 (No. 2), 18 atoms in the conventional cell
Cell: a = 4.551 Å, b = 6.035 Å, c = 7.556 Å, α = 87.05 °, β = 89.29 °, γ = 89.75 °
Cu ×2 at 0.9991 0.6663 0.6664; neighbours 5 F at 1.90–2.33 Å, 1 O at 2.37 Å
Cu ×2 at 0.4929 0.1711 0.6677; neighbours 1 O at 1.88 Å, 5 F at 1.91–2.35 Å
Cu ×1 at 0.5000 0.5000 0.0000; neighbours 6 F at 1.89–2.28 Å
Cu ×1 at 0.0000 0.0000 0.0000; neighbours 2 O at 1.90 Å, 4 F at 1.94–2.34 Å
O ×2 at 0.7950 0.0109 0.2207; neighbours 3 Cu at 1.88–2.37 Å
F ×2 at 0.2019 0.6522 0.4429; neighbours 3 Cu at 1.91–2.33 Å
F ×2 at 0.7022 0.5118 0.2226; neighbours 3 Cu at 1.90–2.30 Å
F ×2 at 0.2967 0.1516 0.4430; neighbours 3 Cu at 1.90–2.35 Å
F ×2 at 0.2074 0.3174 0.1117; neighbours 3 Cu at 1.89–2.34 Å
F ×2 at 0.7009 0.1878 0.8891; neighbours 3 Cu at 1.94–2.28 Å
Volume 103.6 Å³ per formula unit, formation energy -1296 kJ/mol

---

Cu3OF5
Space group P1 (No. 1), 18 atoms in the conventional cell
Cell: a = 5.669 Å, b = 6.056 Å, c = 6.960 Å, α = 75.24 °, β = 72.55 °, γ = 67.32 °
Cu ×1 at 0.0023 0.9996 0.0029; neighbours 6 F at 1.90–2.31 Å
Cu ×1 at 0.0017 0.0016 0.5012; neighbours 5 F at 1.91–2.34 Å, 1 O at 2.38 Å
Cu ×1 at 0.6657 0.6652 0.3355; neighbours 1 O at 1.89 Å, 5 F at 1.90–2.34 Å
Cu ×1 at 0.6650 0.6659 0.8306; neighbours 2 O at 1.90–2.35 Å, 3 F at 1.92 Å
Cu ×1 at 0.3332 0.3309 0.1642; neighbours 1 O at 1.89 Å, 4 F at 1.92–2.30 Å
Cu ×1 at 0.3341 0.3303 0.6695; neighbours 1 O at 1.88 Å, 5 F at 1.91–2.33 Å
O ×1 at 0.7497 0.7503 0.5428; neighbours 3 Cu at 1.89–2.38 Å
O ×1 at 0.4160 0.4147 0.8772; neighbours 3 Cu at 1.88–2.35 Å
F ×1 at 0.9128 0.9205 0.7923; neighbours 2 Cu at 1.90 Å
F ×1 at 0.5811 0.5886 0.1220; neighbours 2 Cu at 1.90–1.92 Å
F ×1 at 0.3545 0.9499 0.8419; neighbours 3 Cu at 1.92–2.29 Å
F ×1 at 0.3053 0.7175 0.4900; neighbours 3 Cu at 1.91–2.33 Å
F ×1 at 0.9739 0.3820 0.8198; neighbours 3 Cu at 1.92–2.31 Å
F ×1 at 0.0245 0.6157 0.1765; neighbours 3 Cu at 1.92–2.31 Å
F ×1 at 0.6920 0.2800 0.5107; neighbours 3 Cu at 1.91–2.31 Å
F ×1 at 0.6478 0.0525 0.1563; neighbours 3 Cu at 1.92–2.34 Å
F ×1 at 0.2485 0.2513 0.4560; neighbours 3 Cu at 1.91–2.34 Å
F ×1 at 0.0918 0.0836 0.2107; neighbours 3 Cu at 1.90–2.30 Å
Volume 103.8 Å³ per formula unit, formation energy -1298 kJ/mol

---

Cu3O2F2
Space group P2_1/c (No. 14), 56 atoms in the conventional cell
Cell: a = 7.826 Å, b = 8.129 Å, c = 10.319 Å, β = 107.32 °
Cu ×4 at 0.9324 0.2037 0.3664; neighbours 2 F at 1.91–1.98 Å, 2 O at 1.91 Å
Cu ×4 at 0.9020 0.5813 0.3762; neighbours 3 O at 1.95–1.97 Å, 1 F at 1.96 Å
Cu ×4 at 0.7350 0.7980 0.1343; neighbours 4 O at 1.88–2.10 Å
Cu ×4 at 0.6879 0.4663 0.0675; neighbours 3 O at 1.93–1.97 Å, 2 F at 1.98–2.34 Å
Cu ×4 at 0.5464 0.0815 0.2732; neighbours 2 O at 1.86–1.90 Å, 2 F at 1.94–1.97 Å
Cu ×4 at 0.3709 0.8829 0.0154; neighbours 3 O at 1.89–2.27 Å, 2 F at 1.94–1.99 Å
O ×4 at 0.9289 0.8988 0.0718; neighbours 4 Cu at 1.92–1.99 Å
O ×4 at 0.8749 0.6025 0.1822; neighbours 4 Cu at 1.91–1.96 Å
O ×4 at 0.5881 0.9837 0.1224; neighbours 4 Cu at 1.86–1.91 Å
O ×4 at 0.5148 0.6385 0.0676; neighbours 5 Cu at 1.90–2.27 Å
F ×4 at 0.8224 0.2566 0.0900; neighbours 2 Cu at 1.94–1.98 Å
F ×4 at 0.7915 0.0154 0.3776; neighbours 3 Cu at 1.91–2.34 Å
F ×4 at 0.7068 0.3316 0.3227; neighbours 2 Cu at 1.98 Å
F ×4 at 0.6686 0.6911 0.3372; neighbours 2 Cu at 1.94–1.96 Å
Volume 78.3 Å³ per formula unit, formation energy -813 kJ/mol

---

CuO2F
Space group Imm2 (No. 44), 16 atoms in the conventional cell
Cell: a = 2.935 Å, b = 11.738 Å, c = 5.457 Å
Cu ×4 at 0.5000 0.6484 0.8797; neighbours 2 O at 1.91 Å, 2 F at 1.94 Å
O ×4 at 0.0000 0.9485 0.8033; neighbours 1 O at 1.21 Å
O ×4 at 0.0000 0.5610 0.7580; neighbours 1 O at 1.43 Å, 2 Cu at 1.91 Å
F ×4 at 0.5000 0.7638 0.5137; neighbours 2 Cu at 1.94 Å
Volume 47.0 Å³ per formula unit, formation energy -288 kJ/mol

---

Cu2OF2
Space group Fddd (No. 70), 40 atoms in the conventional cell, origin choice 2
Cell: a = 6.034 Å, b = 9.504 Å, c = 10.169 Å
Cu ×16 at 0.7500 0.7500 0.5000; neighbours 2 O at 1.90 Å, 2 F at 1.92 Å
O ×8 at 0.6250 0.6250 0.6250; neighbours 4 Cu at 1.90 Å
F ×16 at 0.8750 0.8750 0.6290; neighbours 2 Cu at 1.92 Å
Volume 72.9 Å³ per formula unit, formation energy -660 kJ/mol